Relaxed crystal structures (calculated, machine-learned potential, ±6 kJ/mol per atom)

### TmP
Space group Fm-3m (No. 225), 8 atoms in the conventional cell
Cell: a = 5.560 Å
Tm ×4; neighbours 6 P at 2.78 Å, 12 Tm at 3.93 Å
P ×4; neighbours 6 Tm at 2.78 Å
Volume 43.0 Å³ per formula unit, formation energy -345 kJ/mol

### TmP5
Space group P2_1/m (No. 11), 12 atoms in the conventional cell
Cell: a = 4.866 Å, b = 9.305 Å, c = 5.288 Å, β = 102.36 °
Tm ×2; neighbours 8 P at 2.88–2.98 Å
P ×2; neighbours 2 P at 2.20 Å, 2 Tm at 2.89–2.98 Å
P ×4; neighbours 3 P at 2.16–2.20 Å, 1 Tm at 2.88 Å
P ×4; neighbours 2 P at 2.16–2.21 Å, 2 Tm at 2.91–2.94 Å
Volume 116.9 Å³ per formula unit, formation energy -364 kJ/mol

### UP
Space group Fm-3m (No. 225), 8 atoms in the conventional cell
Cell: a = 5.594 Å
U ×4; neighbours 6 P at 2.80 Å, 12 U at 3.96 Å
P ×4; neighbours 6 U at 2.80 Å
Volume 43.8 Å³ per formula unit, formation energy -260 kJ/mol

### UP2
Space group P4/nmm (No. 129), 6 atoms in the conventional cell
Cell: a = 3.775 Å, c = 7.780 Å
U ×2; neighbours 9 P at 2.74–2.89 Å, 8 U at 3.77–4.33 Å
P ×2; neighbours 5 U at 2.74–2.79 Å
P ×2; neighbours 4 U at 2.89 Å
Volume 55.4 Å³ per formula unit, formation energy -293 kJ/mol